Relaxed crystal structures (calculated, ±0.03 eV/atom)

### Sr3LaV3O12
Space group P1 (No. 1), 38 atoms in the conventional cell
Cell: a = 5.554 Å, b = 9.236 Å, c = 10.892 Å, α = 85.39 °, β = 75.28 °, γ = 89.52 °
Sr ×1 at 0.9459 0.0055 0.0032
Sr ×1 at 0.6858 0.6676 0.6621
Sr ×1 at 0.3626 0.3244 0.3287
Sr ×1 at 0.1972 0.0058 0.5988
Sr ×1 at 0.8716 0.6661 0.2708
Sr ×1 at 0.8008 0.0049 0.3995
La ×1 at 0.4839 0.6378 0.0422
La ×1 at 0.1134 0.3403 0.7586
V ×1 at 0.0852 0.6689 0.8690
V ×1 at 0.7230 0.3263 0.5433
V ×1 at 0.3825 0.9752 0.2054
V ×1 at 0.9387 0.3496 0.1267
V ×1 at 0.5977 0.0093 0.7891
V ×1 at 0.2747 0.6731 0.4663
O ×1 at 0.4782 0.1092 0.0935
O ×1 at 0.1348 0.8066 0.7568
O ×1 at 0.7494 0.4675 0.4332
O ×1 at 0.5850 0.8596 0.8957
O ×1 at 0.2081 0.5444 0.5934
O ×1 at 0.8505 0.2142 0.2415
O ×1 at 0.6991 0.4740 0.1540
O ×1 at 0.3273 0.1041 0.8144
O ×1 at 0.0338 0.7931 0.4861
O ×1 at 0.1890 0.4428 0.1477
O ×1 at 0.8575 0.1104 0.7883
O ×1 at 0.5426 0.7658 0.4628
O ×1 at 0.9931 0.2815 0.9817
O ×1 at 0.6489 0.9490 0.6402
O ×1 at 0.2995 0.6015 0.3241
O ×1 at 0.3344 0.5550 0.8475
O ×1 at 0.9682 0.2102 0.4995
O ×1 at 0.5971 0.8363 0.1668
O ×1 at 0.8320 0.5663 0.8634
O ×1 at 0.4396 0.2415 0.5539
O ×1 at 0.0879 0.9156 0.2051
O ×1 at 0.0525 0.7262 0.0189
O ×1 at 0.7222 0.3913 0.6854
O ×1 at 0.3717 0.0429 0.3515
Volume 269.3 Å³ per formula unit, formation energy -3.086 eV/atom

### SrLaVO4
Space group I4mm (No. 107), 14 atoms in the conventional cell
Cell: a = 3.856 Å, c = 12.558 Å
Sr ×2 at 0.5000 0.5000 0.8574
La ×2 at 0.0000 0.0000 0.6426
V ×2 at 0.0000 0.0000 0.9973
O ×2 at 0.5000 0.5000 0.6652
O ×2 at 0.0000 0.0000 0.8285
O ×4 at 0.5000 0.0000 0.5045
Volume 93.3 Å³ per formula unit, formation energy -3.233 eV/atom

### SrLaVO4
Space group Cmcm (No. 63), 28 atoms in the conventional cell
Cell: a = 5.432 Å, b = 12.591 Å, c = 5.454 Å
Sr ×4 at 0.5000 0.8953 0.2500
La ×4 at 0.0000 0.8895 0.7500
V ×4 at 0.5000 0.2492 0.2500
O ×4 at 0.0000 0.0772 0.7500
O ×4 at 0.5000 0.0864 0.2500
O ×8 at 0.2500 0.2500 0.0000
Volume 93.3 Å³ per formula unit, formation energy -3.228 eV/atom

### SrLaVO4
Space group Aem2 (No. 39), 28 atoms in the conventional cell
Cell: a = 5.465 Å, b = 5.450 Å, c = 12.549 Å
Sr ×4 at 0.7531 0.2500 0.6074
La ×4 at 0.2565 0.2500 0.3927
V ×4 at 0.2503 0.2500 0.7472
O ×4 at 0.7308 0.2500 0.4152
O ×4 at 0.2385 0.2500 0.5785
O ×4 at 0.5000 0.5000 0.7500
O ×4 at 0.0000 0.5000 0.2591
Volume 93.4 Å³ per formula unit, formation energy -3.233 eV/atom

### SrLa2WO7
Space group P2_1/c (No. 14), 44 atoms in the conventional cell
Cell: a = 8.787 Å, b = 5.759 Å, c = 12.618 Å, β = 105.13 °
Sr ×4 at 0.9881 0.5138 0.1341
La ×4 at 0.7006 0.0148 0.0824
La ×4 at 0.5706 0.5147 0.8693
W ×4 at 0.7884 0.5374 0.3356
O ×4 at 0.0018 0.5523 0.3352
O ×4 at 0.5635 0.5525 0.3229
O ×4 at 0.8065 0.2730 0.4268
O ×4 at 0.7588 0.8415 0.2593
O ×4 at 0.8198 0.7455 0.4647
O ×4 at 0.7402 0.3849 0.1978
O ×4 at 0.5052 0.7406 0.0106
Volume 154.1 Å³ per formula unit, formation energy -3.283 eV/atom

### LaTa3O9
Space group C2/m (No. 12), 52 atoms in the conventional cell
Cell: a = 16.601 Å, b = 5.523 Å, c = 9.656 Å, β = 125.03 °
La ×4 at 0.8320 0.5000 0.9993
Ta ×4 at 0.5847 0.0000 0.2517
Ta ×4 at 0.7472 0.0000 0.7345
Ta ×4 at 0.4241 0.5000 0.2596
O ×8 at 0.8350 0.7407 0.7675
O ×4 at 0.6653 0.0000 0.4964
O ×2 at 0.5000 0.0000 0.0000
O ×8 at 0.6738 0.7503 0.7716
O ×8 at 0.4905 0.7600 0.2319
O ×2 at 0.5000 0.5000 0.5000
O ×4 at 0.6752 0.5000 0.9998
Volume 181.2 Å³ per formula unit, formation energy -3.283 eV/atom


Relaxed crystal structures (±0.7 kcal/mol per atom)

La3TaO7
Space group Cmcm (No. 63), 44 atoms in the conventional cell
Cell: a = 11.146 Å, b = 7.541 Å, c = 7.751 Å
La ×4; neighbours 8 O at 2.43–2.76 Å
La ×8; neighbours 7 O at 2.33–2.72 Å
Ta ×4; neighbours 6 O at 1.99 Å
O ×8; neighbours 4 La at 2.33–2.43 Å
O ×16; neighbours 1 Ta at 1.99 Å, 3 La at 2.48–2.76 Å
O ×4; neighbours 2 Ta at 2.00 Å, 2 La at 2.72 Å
Volume 162.9 Å³ per formula unit, formation energy -931 kcal/mol

---

LaTaO4
Space group Cmc2_1 (No. 36), 24 atoms in the conventional cell
Cell: a = 3.937 Å, b = 14.496 Å, c = 5.652 Å
La ×4; neighbours 9 O at 2.39–2.83 Å
Ta ×4; neighbours 6 O at 1.88–2.11 Å
O ×4; neighbours 2 Ta at 1.98 Å, 1 La at 2.64 Å
O ×4; neighbours 2 Ta at 1.93–2.11 Å, 2 La at 2.83 Å
O ×4; neighbours 1 Ta at 2.02 Å, 3 La at 2.39–2.46 Å
O ×4; neighbours 1 Ta at 1.88 Å, 3 La at 2.53–2.75 Å
Volume 80.6 Å³ per formula unit, formation energy -488 kcal/mol

---

LaTa7O19
Space group P-6c2 (No. 188), 54 atoms in the conventional cell
Cell: a = 6.210 Å, c = 19.983 Å
La ×2; neighbours 8 O at 2.46–2.63 Å
Ta ×12; neighbours 7 O at 1.90–2.42 Å
Ta ×2; neighbours 6 O at 1.98 Å
O ×12; neighbours 2 Ta at 1.98–2.01 Å, 1 La at 2.46 Å
O ×6; neighbours 2 Ta at 1.90 Å
O ×12; neighbours 3 Ta at 1.99–2.42 Å
O ×4; neighbours 3 Ta at 2.00 Å
O ×4; neighbours 3 Ta at 2.06 Å, 1 La at 2.63 Å
Volume 333.7 Å³ per formula unit, formation energy -1991 kcal/mol
Same arrangement of atoms: GdTa7O19, YTa7O19, LuTa7O19, HoTa7O19

---

LaTa3O9
Space group Pnma (No. 62), 52 atoms in the conventional cell
Cell: a = 6.563 Å, b = 7.655 Å, c = 12.467 Å
La ×4; neighbours 11 O at 2.45–3.24 Å
Ta ×8; neighbours 7 O at 1.94–2.17 Å
Ta ×4; neighbours 6 O at 1.95–1.98 Å
O ×4; neighbours 2 Ta at 1.94 Å, 1 La at 2.81 Å
O ×4; neighbours 2 Ta at 1.96 Å, 1 La at 2.69 Å
O ×4; neighbours 2 Ta at 1.98 Å, 1 La at 2.53 Å
O ×8; neighbours 2 Ta at 1.94–2.14 Å, 2 La at 2.53–3.24 Å
O ×8; neighbours 2 Ta at 1.95–2.17 Å, 2 La at 2.45–2.53 Å
O ×8; neighbours 3 Ta at 1.98–2.16 Å
Volume 156.6 Å³ per formula unit, formation energy -993 kcal/mol

---

LaTaO4
Space group P2_1/c (No. 14), 24 atoms in the conventional cell
Cell: a = 7.603 Å, b = 5.552 Å, c = 7.801 Å, β = 101.06 °
La ×4; neighbours 8 O at 2.37–2.80 Å
Ta ×4; neighbours 6 O at 1.91–2.07 Å
O ×4; neighbours 1 Ta at 1.91 Å, 3 La at 2.40–2.80 Å
O ×4; neighbours 1 Ta at 2.01 Å, 3 La at 2.37–2.54 Å
O ×4; neighbours 2 Ta at 1.96–2.07 Å, 1 La at 2.54 Å
O ×4; neighbours 2 Ta at 1.95–2.05 Å, 1 La at 2.71 Å
Volume 80.8 Å³ per formula unit, formation energy -489 kcal/mol

---

La7Ta3W4O30
Space group P-1 (No. 2), 44 atoms in the conventional cell
Cell: a = 6.845 Å, b = 10.058 Å, c = 10.072 Å, α = 114.90 °, β = 103.24 °, γ = 102.83 °
La ×2; neighbours 10 O at 2.40–3.18 Å
La ×2; neighbours 10 O at 2.41–3.21 Å
La ×2; neighbours 10 O at 2.41–3.26 Å
La ×1; neighbours 12 O at 2.52–2.73 Å
Ta ×1; neighbours 6 O at 1.98–2.00 Å
Ta ×2; neighbours 6 O at 1.86–2.24 Å
W ×2; neighbours 6 O at 1.79–2.19 Å
W ×2; neighbours 6 O at 1.80–2.18 Å
O ×2; neighbours 1 W at 1.93 Å, 1 Ta at 2.17 Å, 2 La at 2.55–2.61 Å
O ×2; neighbours 2 W at 1.95–2.12 Å, 2 La at 2.55–2.64 Å
O ×2; neighbours 1 Ta at 2.02 Å, 1 W at 2.08 Å, 2 La at 2.52–2.63 Å
O ×2; neighbours 1 Ta at 1.88 Å, 2 La at 2.40 Å
O ×2; neighbours 1 W at 1.82 Å, 2 La at 2.46–2.53 Å
O ×2; neighbours 1 W at 1.82 Å, 2 La at 2.41–2.49 Å
O ×2; neighbours 1 Ta at 1.87 Å, 2 La at 2.43–2.50 Å
O ×2; neighbours 1 W at 1.80 Å, 2 La at 2.55 Å
O ×2; neighbours 1 W at 1.80 Å, 2 La at 2.52 Å
O ×2; neighbours 1 Ta at 1.86 Å, 3 La at 2.45–2.81 Å
O ×2; neighbours 1 W at 1.79 Å, 3 La at 2.55–2.90 Å
O ×2; neighbours 1 W at 1.80 Å, 3 La at 2.59–2.88 Å
O ×2; neighbours 1 Ta at 1.99 Å, 1 W at 2.18 Å, 3 La at 2.63–3.26 Å
O ×2; neighbours 2 Ta at 1.98–2.24 Å, 3 La at 2.55–3.18 Å
O ×2; neighbours 1 Ta at 2.00 Å, 1 W at 2.19 Å, 3 La at 2.58–3.21 Å
Volume 571.0 Å³ per formula unit, formation energy -3274 kcal/mol